# Relaxed crystal structures (computed, machine-learned potential, ±0.05 eV per atom)

### CaH4B2O6
Space group P2_1/c (No. 14), 104 atoms in the conventional cell
Cell: a = 6.867 Å, b = 12.245 Å, c = 11.212 Å, β = 120.22 °
Ca ×4 at 0.0867 0.8993 0.3638; neighbours 9 O at 2.36–3.10 Å
Ca ×4 at 0.4391 0.7596 0.7376; neighbours 9 O at 2.43–3.12 Å
B ×4 at 0.6961 0.8059 0.0950; neighbours 4 O at 1.45–1.50 Å
B ×4 at 0.9522 0.6651 0.2665; neighbours 4 O at 1.44–1.49 Å
B ×4 at 0.1543 0.1521 0.4801; neighbours 4 O at 1.46–1.51 Å
B ×4 at 0.4210 0.0075 0.6644; neighbours 4 O at 1.43–1.49 Å
H ×4 at 0.0135 0.7243 0.4883; neighbours 1 O at 0.97 Å
H ×4 at 0.7139 0.1880 0.0853; neighbours 1 O at 0.99 Å
H ×4 at 0.2665 0.9437 0.7619; neighbours 1 O at 0.97 Å
H ×4 at 0.2532 0.5235 0.7056; neighbours 1 O at 0.97 Å
H ×4 at 0.4293 0.4143 0.9188; neighbours 1 O at 0.97 Å
H ×4 at 0.0717 0.5474 0.4093; neighbours 1 O at 0.97 Å
H ×4 at 0.5060 0.0738 0.9050; neighbours 1 O at 0.97 Å
H ×4 at 0.1299 0.3975 0.4665; neighbours 1 O at 0.97 Å
O ×4 at 0.7858 0.7502 0.2284; neighbours 2 B at 1.44–1.47 Å, 2 Ca at 2.44–2.60 Å
O ×4 at 0.0557 0.7932 0.5378; neighbours 1 H at 0.97 Å, 1 B at 1.51 Å, 2 Ca at 2.44–2.49 Å
O ×4 at 0.9505 0.5999 0.3783; neighbours 1 H at 0.97 Å, 1 B at 1.49 Å
O ×4 at 0.8224 0.2183 0.1767; neighbours 1 H at 0.99 Å, 1 B at 1.49 Å, 2 Ca at 2.41–2.44 Å
O ×4 at 0.3653 0.5706 0.7769; neighbours 1 H at 0.97 Å, 1 B at 1.49 Å, 2 Ca at 2.46–2.57 Å
O ×4 at 0.2228 0.0738 0.5926; neighbours 2 B at 1.43–1.46 Å, 3 Ca at 2.43–3.12 Å
O ×4 at 0.8495 0.8992 0.1126; neighbours 1 H at 0.97 Å, 1 B at 1.50 Å, 1 Ca at 2.44 Å
O ×4 at 0.5245 0.1497 0.9346; neighbours 1 H at 0.97 Å, 1 B at 1.48 Å, 1 Ca at 2.47 Å
O ×4 at 0.9050 0.5946 0.1494; neighbours 2 B at 1.46 Å, 1 Ca at 2.40 Å
O ×4 at 0.4200 0.9541 0.7832; neighbours 1 H at 0.97 Å, 1 B at 1.49 Å, 1 Ca at 2.45 Å
O ×4 at 0.5742 0.4188 0.9246; neighbours 1 H at 0.97 Å, 1 B at 1.49 Å, 2 Ca at 2.36–2.64 Å
O ×4 at 0.6704 0.7342 0.9856; neighbours 2 B at 1.45–1.46 Å, 1 Ca at 2.43 Å
Volume 101.8 Å³ per formula unit, formation energy -28.35 eV per formula unit

---

### CaH4B8O15
Space group P2_1 (No. 4), 56 atoms in the conventional cell
Cell: a = 7.401 Å, b = 8.210 Å, c = 9.768 Å, β = 108.22 °
Ca ×2 at 0.3955 0.1063 0.7215; neighbours 9 O at 2.46–2.63 Å
B ×2 at 0.9042 0.1236 0.4781; neighbours 3 O at 1.36 Å
B ×2 at 0.3802 0.7265 0.7192; neighbours 4 O at 1.45–1.51 Å
B ×2 at 0.4669 0.7654 0.9813; neighbours 3 O at 1.36 Å
B ×2 at 0.8959 0.5148 0.8517; neighbours 3 O at 1.36 Å
B ×2 at 0.1062 0.6206 0.2720; neighbours 3 O at 1.36–1.38 Å
B ×2 at 0.5929 0.5145 0.9050; neighbours 4 O at 1.44–1.50 Å
B ×2 at 0.5974 0.5147 0.6456; neighbours 4 O at 1.44–1.50 Å
B ×2 at 0.4936 0.7762 0.5152; neighbours 3 O at 1.36 Å
H ×2 at 0.8609 0.0635 0.1764; neighbours 1 O at 0.97 Å
H ×2 at 0.8178 0.0755 0.9040; neighbours 1 O at 0.98 Å
H ×2 at 0.1257 0.0938 0.8936; neighbours 1 O at 0.99 Å
H ×2 at 0.1253 0.0445 0.4318; neighbours 1 O at 0.98 Å
O ×2 at 0.4747 0.0911 0.2416; neighbours 3 B at 1.50 Å
O ×2 at 0.4256 0.8373 0.6195; neighbours 2 B at 1.36–1.45 Å, 1 Ca at 2.46 Å
O ×2 at 0.2360 0.5897 0.2002; neighbours 1 H at 0.98 Å, 1 B at 1.38 Å, 1 Ca at 2.60 Å
O ×2 at 0.3921 0.8244 0.8452; neighbours 2 B at 1.36–1.45 Å, 1 Ca at 2.61 Å
O ×2 at 0.4811 0.8510 0.1033; neighbours 2 B at 1.36–1.44 Å, 1 Ca at 2.61 Å
O ×2 at 0.8080 0.1538 0.3377; neighbours 2 B at 1.36–1.46 Å
O ×2 at 0.5015 0.8618 0.3979; neighbours 2 B at 1.36–1.45 Å, 1 Ca at 2.63 Å
O ×2 at 0.8033 0.4904 0.7095; neighbours 2 B at 1.36–1.47 Å
O ×2 at 0.8009 0.5150 0.9503; neighbours 2 B at 1.36–1.46 Å
O ×2 at 0.8185 0.1434 0.5828; neighbours 2 B at 1.37 Å
O ×2 at 0.9123 0.5686 0.4825; neighbours 1 H at 0.98 Å, 1 B at 1.37 Å, 1 Ca at 2.53 Å
O ×2 at 0.0882 0.5414 0.9023; neighbours 1 H at 0.97 Å, 1 B at 1.37 Å
O ×2 at 0.9145 0.6297 0.2082; neighbours 1 H at 0.99 Å, 1 B at 1.36 Å, 1 Ca at 2.60 Å
O ×2 at 0.4296 0.1243 0.4745; neighbours 2 B at 1.36–1.44 Å, 1 Ca at 2.51 Å
O ×2 at 0.4663 0.1102 0.9928; neighbours 2 B at 1.36–1.44 Å, 1 Ca at 2.54 Å
Volume 281.9 Å³ per formula unit, formation energy -69.49 eV per formula unit

---

### CaH8B2O8
Space group P-1 (No. 2), 38 atoms in the conventional cell
Cell: a = 5.622 Å, b = 7.777 Å, c = 7.823 Å, α = 64.60 °, β = 71.89 °, γ = 71.39 °
Ca ×2 at 0.8244 0.1948 0.7577; neighbours 8 O at 2.39–2.66 Å
B ×2 at 0.1709 0.2342 0.9767; neighbours 4 O at 1.47 Å
B ×2 at 0.6079 0.7126 0.5571; neighbours 4 O at 1.44–1.50 Å
H ×2 at 0.5592 0.7126 0.9379; neighbours 1 O at 0.98 Å
H ×2 at 0.3625 0.0761 0.8052; neighbours 1 O at 0.98 Å
H ×2 at 0.9234 0.5023 0.8750; neighbours 1 O at 0.96 Å
H ×2 at 0.8678 0.2066 0.2069; neighbours 1 O at 0.98 Å
H ×2 at 0.4356 0.5546 0.8178; neighbours 1 O at 0.98 Å
H ×2 at 0.3469 0.9530 0.4517; neighbours 1 O at 0.98 Å
H ×2 at 0.8050 0.5370 0.4099; neighbours 1 O at 0.97 Å
H ×2 at 0.1260 0.2058 0.3803; neighbours 1 O at 0.97 Å
O ×2 at 0.3998 0.3070 0.9411; neighbours 1 H at 0.98 Å, 1 B at 1.47 Å, 1 Ca at 2.48 Å
O ×2 at 0.2296 0.0640 0.9222; neighbours 1 H at 0.98 Å, 1 B at 1.47 Å, 2 Ca at 2.45–2.66 Å
O ×2 at 0.9907 0.3808 0.8547; neighbours 1 H at 0.96 Å, 1 B at 1.47 Å, 1 Ca at 2.41 Å
O ×2 at 0.9448 0.8257 0.8161; neighbours 1 H at 0.98 Å, 1 B at 1.47 Å, 1 Ca at 2.60 Å
O ×2 at 0.4712 0.6851 0.7569; neighbours 1 H at 0.98 Å, 1 B at 1.47 Å
O ×2 at 0.5684 0.1637 0.5797; neighbours 1 H at 0.98 Å, 1 B at 1.49 Å, 1 Ca at 2.41 Å
O ×2 at 0.7165 0.5239 0.5408; neighbours 1 H at 0.97 Å, 1 B at 1.44 Å, 1 Ca at 2.39 Å
O ×2 at 0.8099 0.8237 0.5057; neighbours 1 H at 0.97 Å, 1 B at 1.50 Å, 1 Ca at 2.43 Å
Volume 143.4 Å³ per formula unit, formation energy -35.01 eV per formula unit

---

### CaH4B2O6
Space group C2/c (No. 15), 52 atoms in the conventional cell
Cell: a = 9.986 Å, b = 9.488 Å, c = 4.407 Å, β = 91.08 °
Ca ×4 at 0.0000 0.7905 0.7500; neighbours 8 O at 2.33–2.81 Å
B ×8 at 0.2913 0.4309 0.1888; neighbours 4 O at 1.45–1.50 Å
H ×8 at 0.8855 0.5242 0.6325; neighbours 1 O at 0.98 Å
H ×8 at 0.7975 0.2803 0.7735; neighbours 1 O at 0.97 Å
O ×8 at 0.3326 0.4507 0.8759; neighbours 2 B at 1.45 Å, 1 Ca at 2.33 Å
O ×8 at 0.1417 0.4159 0.1996; neighbours 1 H at 0.98 Å, 1 B at 1.50 Å, 1 Ca at 2.43 Å
O ×8 at 0.8573 0.7992 0.2941; neighbours 1 H at 0.97 Å, 1 B at 1.48 Å, 2 Ca at 2.44–2.81 Å
Volume 104.4 Å³ per formula unit, formation energy -28.34 eV per formula unit

---

### Ca2H13B3O13
Space group P1 (No. 1), 62 atoms in the conventional cell
Cell: a = 7.660 Å, b = 8.246 Å, c = 10.374 Å, α = 109.23 °, β = 98.77 °, γ = 95.82 °
Ca: neighbours 6 to 8 O at 2.25–3.03 Å, 0 to 1 H at 2.44 Å
B: neighbours 3 O at 1.33–1.54 Å, 0 to 1 B at 1.92–1.94 Å, 0 to 1 H at 1.21 Å
H: neighbours 0 to 1 O at 0.96–1.04 Å, 0 to 1 B at 1.21 Å, 0 to 1 Ca at 2.44 Å
O: neighbours 0 to 2 H at 0.96–1.04 Å, 0 to 2 B at 1.33–1.54 Å, 0 to 3 Ca at 2.25–3.03 Å, 0 to 2 O at 1.45–1.48 Å
Volume 301.7 Å³ per formula unit, formation energy -50.00 eV per formula unit

---

### Ca2H5B5SiO14
Space group P2_1/c (No. 14), 108 atoms in the conventional cell
Cell: a = 12.749 Å, b = 9.324 Å, c = 8.526 Å, β = 104.77 °
Ca ×4 at 0.1185 0.3149 0.6508; neighbours 8 O at 2.38–2.52 Å
Ca ×4 at 0.4121 0.8203 0.5227; neighbours 8 O at 2.34–2.57 Å
Si ×4 at 0.1413 0.9435 0.5120; neighbours 4 O at 1.62 Å
B ×4 at 0.0366 0.0284 0.7574; neighbours 4 O at 1.43–1.50 Å
B ×4 at 0.1570 0.8525 0.9707; neighbours 4 O at 1.45–1.51 Å
B ×4 at 0.3428 0.2366 0.7874; neighbours 3 O at 1.36 Å
B ×4 at 0.3231 0.1144 0.5277; neighbours 4 O at 1.44–1.48 Å
B ×4 at 0.4933 0.0782 0.7521; neighbours 4 O at 1.45–1.51 Å
H ×4 at 0.0128 0.7114 0.6501; neighbours 1 O at 0.97 Å
H ×4 at 0.1746 0.5703 0.6941; neighbours 1 O at 0.97 Å
H ×4 at 0.2186 0.8011 0.7835; neighbours 1 O at 0.96 Å
H ×4 at 0.3364 0.5811 0.6780; neighbours 1 O at 0.98 Å
H ×4 at 0.4625 0.4078 0.5948; neighbours 1 O at 0.97 Å
O ×4 at 0.0561 0.1647 0.8543; neighbours 1 H at 0.97 Å, 1 B at 1.50 Å, 2 Ca at 2.46–2.51 Å
O ×4 at 0.0602 0.9007 0.8539; neighbours 2 B at 1.43 Å, 1 Ca at 2.40 Å
O ×4 at 0.0813 0.5180 0.8240; neighbours 1 B at 1.49 Å, 1 Si at 1.63 Å, 1 Ca at 2.52 Å
O ×4 at 0.0976 0.0481 0.6335; neighbours 1 B at 1.47 Å, 1 Si at 1.62 Å, 1 Ca at 2.50 Å
O ×4 at 0.1250 0.7772 0.5545; neighbours 1 B at 1.51 Å, 1 Si at 1.62 Å
O ×4 at 0.2465 0.8162 0.8985; neighbours 1 H at 0.96 Å, 1 B at 1.47 Å, 1 Ca at 2.46 Å
O ×4 at 0.1984 0.5412 0.5998; neighbours 1 H at 0.97 Å, 1 B at 1.47 Å, 1 Ca at 2.43 Å
O ×4 at 0.2916 0.3319 0.8631; neighbours 2 B at 1.36–1.45 Å, 1 Ca at 2.48 Å
O ×4 at 0.2689 0.9744 0.5307; neighbours 1 B at 1.48 Å, 1 Si at 1.62 Å, 1 Ca at 2.34 Å
O ×4 at 0.2869 0.2162 0.6304; neighbours 2 B at 1.36–1.44 Å, 1 Ca at 2.38 Å
O ×4 at 0.3981 0.6430 0.7264; neighbours 1 H at 0.98 Å, 1 B at 1.48 Å, 2 Ca at 2.44–2.51 Å
O ×4 at 0.4375 0.1656 0.8563; neighbours 2 B at 1.37–1.51 Å, 1 Ca at 2.41 Å
O ×4 at 0.4389 0.0904 0.5808; neighbours 2 B at 1.45 Å, 2 Ca at 2.44–2.57 Å
O ×4 at 0.4978 0.9278 0.7949; neighbours 1 H at 0.97 Å, 1 B at 1.45 Å, 1 Ca at 2.51 Å
Volume 245.0 Å³ per formula unit, formation energy -68.26 eV per formula unit

---

### CaHBSiO5
Space group P2_1/c (No. 14), 36 atoms in the conventional cell
Cell: a = 6.017 Å, b = 8.738 Å, c = 7.442 Å, β = 99.53 °
Ca ×4 at 0.6176 0.1977 0.7432; neighbours 7 O at 2.26–2.81 Å
Si ×4 at 0.9416 0.5263 0.6618; neighbours 5 O at 1.64–1.85 Å, 1 Si at 2.66 Å
B ×4 at 0.7861 0.6790 0.1330; neighbours 3 O at 1.33–1.39 Å
H ×4 at 0.2451 0.5117 0.1006; neighbours 1 O at 0.97 Å
O ×4 at 0.1631 0.9320 0.0232; neighbours 2 Si at 1.64–1.85 Å, 1 Ca at 2.30 Å
O ×4 at 0.5853 0.7156 0.0393; neighbours 1 B at 1.33 Å, 2 Ca at 2.26–2.31 Å
O ×4 at 0.9401 0.7132 0.7118; neighbours 1 B at 1.38 Å, 1 Si at 1.68 Å, 1 Ca at 2.63 Å
O ×4 at 0.1489 0.4726 0.8340; neighbours 1 B at 1.39 Å, 1 Si at 1.70 Å, 1 Ca at 2.54 Å
O ×4 at 0.2830 0.5274 0.2308; neighbours 1 H at 0.97 Å, 1 Si at 1.74 Å, 2 Ca at 2.48–2.81 Å
Volume 96.5 Å³ per formula unit, formation energy -24.78 eV per formula unit

---

### CaHBSiO5
Space group P2_1/c (No. 14), 36 atoms in the conventional cell
Cell: a = 6.763 Å, b = 6.793 Å, c = 11.725 Å, β = 108.30 °
Ca ×4 at 0.0606 0.0810 0.3646; neighbours 6 O at 2.26–2.76 Å
Si ×4 at 0.4031 0.6480 0.1336; neighbours 4 O at 1.57–1.67 Å
B ×4 at 0.6750 0.5429 0.6832; neighbours 3 O at 1.33–1.42 Å
H ×4 at 0.4041 0.6366 0.8339; neighbours 1 O at 0.98 Å
O ×4 at 0.1911 0.9059 0.5362; neighbours 1 Si at 1.57 Å, 2 Ca at 2.26–2.35 Å
O ×4 at 0.8652 0.6142 0.7028; neighbours 1 B at 1.33 Å, 2 Ca at 2.33–2.35 Å
O ×4 at 0.4907 0.8649 0.1202; neighbours 1 B at 1.38 Å, 1 Si at 1.61 Å
O ×4 at 0.3528 0.6397 0.2640; neighbours 1 B at 1.42 Å, 1 Si at 1.67 Å, 1 Ca at 2.76 Å
O ×4 at 0.3986 0.4983 0.8556; neighbours 1 H at 0.98 Å, 1 Si at 1.64 Å, 1 Ca at 2.38 Å
Volume 127.9 Å³ per formula unit, formation energy -24.73 eV per formula unit

* * *

# Crystal structures of Ca2B2O5 (±6 kJ/mol)

1) P2_1/c, 106.1 Å³ per formula unit, energy above the lowest 4.3 kJ/mol; a = 7.172 Å, b = 5.162 Å, c = 11.477 Å, β = 93.1 °
   Ca: 7 O at 2.28–3.13 Å
   B: 3 O at 1.35–1.43 Å
   O: 1 to 2 B at 1.35–1.43 Å, 2 to 3 Ca at 2.28–3.13 Å
2) P2_12_12_1, 107.4 Å³ per formula unit, energy above the lowest 0.0 kJ/mol; a = 3.539 Å, b = 6.326 Å, c = 19.180 Å
   Ca: 6 to 7 O at 2.30–2.60 Å
   B: 3 O at 1.35–1.42 Å
   O: 1 to 2 B at 1.35–1.42 Å, 1 to 3 Ca at 2.30–2.60 Å
3) P2_1/c, 107.4 Å³ per formula unit, energy above the lowest 0.1 kJ/mol; a = 3.536 Å, b = 6.326 Å, c = 19.222 Å, β = 92.5 °
   Ca: 6 to 7 O at 2.29–2.59 Å
   B: 3 O at 1.35–1.42 Å
   O: 1 to 2 B at 1.35–1.42 Å, 1 to 3 Ca at 2.29–2.59 Å

* * *

# Relaxed crystal structures (±0.7 kcal/mol per atom)

CaBO3
Space group Pmmn (No. 59), 10 atoms in the conventional cell, origin choice 2
Cell: a = 3.584 Å, b = 5.438 Å, c = 6.653 Å
Ca ×2 at 0.2500 0.7500 0.8426; neighbours 7 O at 2.36–2.53 Å
B ×2 at 0.2500 0.7500 0.2718; neighbours 3 O at 1.35–1.38 Å
O ×2 at 0.2500 0.7500 0.4798; neighbours 1 B at 1.38 Å, 1 Ca at 2.41 Å
O ×4 at 0.2500 0.5302 0.1777; neighbours 1 B at 1.35 Å, 3 Ca at 2.36–2.53 Å
Volume 64.8 Å³ per formula unit, formation energy −302 kcal/mol

---

CaB3O12
Space group P2_1/c (No. 14), 64 atoms in the conventional cell
Cell: a = 8.463 Å, b = 11.345 Å, c = 10.754 Å, β = 119.37 °
Ca ×4 at 0.8647 0.3487 0.4201; neighbours 8 O at 2.23–2.79 Å
B ×4 at 0.2133 0.4389 0.3829; neighbours 3 O at 1.34–1.39 Å
B ×4 at 0.9341 0.1776 0.2143; neighbours 3 O at 1.27–1.51 Å
B ×4 at 0.8018 0.0510 0.3221; neighbours 3 O at 1.34–1.38 Å
O ×4 at 0.1266 0.3486 0.4031; neighbours 1 B at 1.34 Å, 1 Ca at 2.31 Å
O ×4 at 0.0817 0.0866 0.2570; neighbours 1 O at 1.32 Å, 1 B at 1.51 Å
O ×4 at 0.2279 0.4561 0.2613; neighbours 2 B at 1.34–1.39 Å
O ×4 at 0.5170 0.2728 0.3235; neighbours 1 O at 1.21 Å, 1 Ca at 2.74 Å
O ×4 at 0.8593 0.1611 0.3054; neighbours 2 B at 1.38–1.42 Å, 1 Ca at 2.45 Å
O ×4 at 0.7686 0.0379 0.4342; neighbours 1 B at 1.37 Å
O ×4 at 0.8969 0.5583 0.3529; neighbours 1 O at 1.32 Å, 2 Ca at 2.51–2.54 Å
O ×4 at 0.5080 0.8601 0.4589; neighbours 1 O at 1.20 Å
O ×4 at 0.3936 0.9125 0.3570; neighbours 1 O at 1.20 Å, 1 Ca at 2.79 Å
O ×4 at 0.1139 0.7471 0.3910; neighbours 1 B at 1.27 Å, 1 Ca at 2.23 Å
O ×4 at 0.7244 0.4870 0.5046; neighbours 1 B at 1.35 Å, 1 Ca at 2.40 Å
O ×4 at 0.4133 0.2081 0.2302; neighbours 1 O at 1.21 Å
Volume 224.9 Å³ per formula unit, formation energy −509 kcal/mol

* * *

# Crystal structures of Na3CaB5O10 (±7 meV/atom)

a) P-1, 216.4 Å³ per formula unit, energy above the lowest 0 meV/atom; a = 7.375 Å, b = 9.728 Å, c = 12.794 Å, α = 90.5 °, β = 90.7 °, γ = 109.4 °
   Na: 5 to 7 O at 2.22–2.93 Å
   Ca: 6 O at 2.23–2.44 Å
   B: 3 to 4 O at 1.31–1.49 Å
   O: 1 to 2 B at 1.31–1.49 Å, 0 to 2 Ca at 2.23–2.44 Å, 1 to 4 Na at 2.22–2.93 Å
b) P-1, 218.8 Å³ per formula unit, energy above the lowest 1 meV/atom; a = 7.296 Å, b = 7.534 Å, c = 9.674 Å, α = 69.9 °, β = 80.8 °, γ = 61.2 °
   Na: 5 to 6 O at 2.21–2.86 Å
   Ca: 6 O at 2.24–2.45 Å
   B: 3 to 4 O at 1.31–1.49 Å
   O: 1 to 2 B at 1.31–1.49 Å, 0 to 2 Ca at 2.24–2.45 Å, 1 to 3 Na at 2.21–2.86 Å

* * *

# Mixtures of solids and their lowest-energy products at 0 K

BCl3 + Lu = B + LuCl3   -5.27 ± 0.1 eV
SnCl4 + BaCl2: no products of lower energy found
4 Na2O + 27 Zn = 2 NaZn13 + Na6ZnO4   -1.05 ± 0.8 eV